Crystal structures (calculated, machine-learned potential, ±1.2 kcal/mol per atom)

### FeOF
Space group Pm (No. 6), 36 atoms in the conventional cell
Cell: a = 9.265 Å, b = 3.027 Å, c = 13.817 Å, β = 90.23 °
Fe ×1 at 0.9945 0.0000 0.0118; neighbours 3 O at 1.88 Å, 3 F at 2.09–2.12 Å
Fe ×1 at 0.5002 0.0000 0.0067; neighbours 4 O at 1.94–1.98 Å, 2 F at 2.02–2.11 Å
Fe ×1 at 0.2481 0.5000 0.1513; neighbours 3 O at 1.86–1.90 Å, 3 F at 2.08–2.11 Å
Fe ×1 at 0.7803 0.5000 0.1735; neighbours 3 O at 1.89–1.90 Å, 3 F at 2.08 Å
Fe ×1 at 0.9939 0.0000 0.3432; neighbours 4 O at 1.91–1.95 Å, 2 F at 2.12 Å
Fe ×1 at 0.4998 0.0000 0.3420; neighbours 3 O at 1.89 Å, 3 F at 2.04–2.08 Å
Fe ×1 at 0.7464 0.5000 0.4847; neighbours 3 O at 1.86–1.88 Å, 3 F at 2.10–2.16 Å
Fe ×1 at 0.2515 0.5000 0.4803; neighbours 3 O at 1.86 Å, 3 F at 2.12–2.21 Å
Fe ×1 at 0.0040 0.0000 0.6719; neighbours 1 O at 1.82 Å, 5 F at 1.97–1.99 Å
Fe ×1 at 0.4966 0.0000 0.6792; neighbours 3 O at 1.88–1.91 Å, 3 F at 2.07–2.10 Å
Fe ×1 at 0.2451 0.5000 0.8199; neighbours 3 O at 1.88–1.93 Å, 3 F at 2.05 Å
Fe ×1 at 0.7192 0.5000 0.8378; neighbours 3 O at 1.83–1.91 Å, 3 F at 2.11–2.23 Å
O ×1 at 0.4047 0.5000 0.0673; neighbours 3 Fe at 1.86–1.94 Å
O ×1 at 0.8965 0.5000 0.0603; neighbours 3 Fe at 1.89 Å
O ×1 at 0.1502 0.0000 0.0994; neighbours 3 Fe at 1.88–1.90 Å
O ×1 at 0.8590 0.0000 0.2358; neighbours 3 Fe at 1.89–1.94 Å
O ×1 at 0.4080 0.5000 0.3961; neighbours 3 Fe at 1.86–1.89 Å
O ×1 at 0.9081 0.5000 0.4053; neighbours 3 Fe at 1.86–1.91 Å
O ×1 at 0.1543 0.0000 0.4347; neighbours 3 Fe at 1.87–1.95 Å
O ×1 at 0.6544 0.0000 0.4326; neighbours 3 Fe at 1.88–1.90 Å
O ×1 at 0.3990 0.5000 0.7321; neighbours 3 Fe at 1.88–1.91 Å
O ×1 at 0.1447 0.0000 0.7644; neighbours 3 Fe at 1.82–1.93 Å
O ×1 at 0.6539 0.0000 0.7658; neighbours 3 Fe at 1.88–1.91 Å
O ×1 at 0.5948 0.5000 0.9399; neighbours 3 Fe at 1.83–1.98 Å
F ×1 at 0.6564 0.0000 0.1091; neighbours 3 Fe at 2.02–2.10 Å
F ×1 at 0.3515 0.0000 0.2323; neighbours 3 Fe at 2.04–2.11 Å
F ×1 at 0.1090 0.5000 0.2690; neighbours 3 Fe at 2.08–2.12 Å
F ×1 at 0.6007 0.5000 0.2636; neighbours 3 Fe at 2.08 Å
F ×1 at 0.3480 0.0000 0.5667; neighbours 3 Fe at 2.07–2.12 Å
F ×1 at 0.8471 0.0000 0.5732; neighbours 3 Fe at 1.99–2.16 Å
F ×1 at 0.0930 0.5000 0.5997; neighbours 3 Fe at 1.99–2.21 Å
F ×1 at 0.5974 0.5000 0.5988; neighbours 3 Fe at 2.10 Å
F ×1 at 0.8991 0.5000 0.7307; neighbours 3 Fe at 1.97–2.23 Å
F ×1 at 0.3384 0.0000 0.8984; neighbours 3 Fe at 2.05–2.11 Å
F ×1 at 0.8548 0.0000 0.8927; neighbours 3 Fe at 2.09–2.11 Å
F ×1 at 0.0972 0.5000 0.9297; neighbours 3 Fe at 2.05–2.12 Å
Volume 32.3 Å³ per formula unit, formation energy -144 kcal/mol

### BaAg5
Space group P6/mmm (No. 191), 6 atoms in the conventional cell
Cell: a = 5.781 Å, c = 4.583 Å
Ba ×1 at 0.0000 0.0000 0.0000; neighbours 18 Ag at 3.34–3.69 Å, 2 Ba at 4.58 Å
Ag ×2 at 0.3333 0.6667 0.0000; neighbours 9 Ag at 2.83–3.34 Å, 3 Ba at 3.34 Å
Ag ×3 at 0.5000 0.0000 0.5000; neighbours 8 Ag at 2.83–2.89 Å, 4 Ba at 3.69 Å
Volume 132.7 Å³ per formula unit, formation energy -19 kcal/mol
Same arrangement of atoms: SmFe5, ErCo5, HoCu5, DyFe5

### LiBi3I2O4
Space group Amm2 (No. 38), 20 atoms in the conventional cell
Cell: a = 5.541 Å, b = 5.547 Å, c = 13.124 Å
Li ×2 at 0.0000 0.5000 0.1995; neighbours 4 O at 2.08 Å
Bi ×2 at 0.5000 0.0000 0.1604; neighbours 4 O at 2.24 Å, 4 I at 3.49–3.55 Å
Bi ×2 at 0.5000 0.5000 0.3301; neighbours 4 O at 2.25 Å, 4 I at 3.49–3.55 Å
Bi ×2 at 0.0000 0.0000 0.3322; neighbours 4 O at 2.26 Å, 4 I at 3.47–3.53 Å
I ×2 at 0.0000 0.5000 0.4917; neighbours 6 Bi at 3.47–3.55 Å
I ×2 at 0.5000 0.0000 0.4985; neighbours 6 Bi at 3.49–3.55 Å
O ×8 at 0.7466 0.2460 0.2469; neighbours 1 Li at 2.08 Å, 3 Bi at 2.24–2.26 Å
Volume 201.7 Å³ per formula unit, formation energy -285 kcal/mol

### MgEr3
Space group P4/mmm (No. 123), 4 atoms in the conventional cell
Cell: a = 3.535 Å, c = 9.019 Å
Er ×2 at 0.5000 0.5000 0.7659; neighbours 4 Mg at 3.27 Å, 9 Er at 3.46–4.22 Å
Er ×1 at 0.0000 0.0000 0.5000; neighbours 12 Er at 3.46–3.54 Å
Mg ×1 at 0.0000 0.0000 0.0000; neighbours 8 Er at 3.27 Å
Volume 112.7 Å³ per formula unit, formation energy -3 kcal/mol
Same arrangement of atoms: MgTb3, MgDy3

### Rb3H9P4O16
Space group Cc (No. 9), 128 atoms in the conventional cell
Cell: a = 10.429 Å, b = 7.614 Å, c = 19.938 Å, β = 96.02 °
Rb ×4 at 0.3140 0.2223 0.7800; neighbours 8 O at 2.86–3.12 Å
Rb ×4 at 0.6816 0.2146 0.7173; neighbours 8 O at 2.89–3.11 Å
Rb ×4 at 0.7800 0.7842 0.0127; neighbours 8 O at 2.89–3.72 Å
P ×4 at 0.4438 0.7130 0.8502; neighbours 4 O at 1.51–1.57 Å
P ×4 at 0.5587 0.7151 0.6509; neighbours 4 O at 1.52–1.60 Å
P ×4 at 0.5819 0.2060 0.9094; neighbours 4 O at 1.49–1.56 Å
P ×4 at 0.4184 0.1999 0.5897; neighbours 4 O at 1.49–1.56 Å
H ×4 at 0.0830 0.0052 0.8466; neighbours 1 O at 1.00 Å
H ×4 at 0.9212 0.0024 0.6542; neighbours 1 O at 1.00 Å
H ×4 at 0.4436 0.9900 0.9199; neighbours 1 O at 1.03 Å
H ×4 at 0.5534 0.9800 0.5786; neighbours 1 O at 1.05 Å
H ×4 at 0.4904 0.8547 0.7580; neighbours 1 O at 1.03 Å
H ×4 at 0.7466 0.0593 0.8822; neighbours 1 O at 1.03 Å
H ×4 at 0.2491 0.0575 0.6166; neighbours 1 O at 1.05 Å
H ×4 at 0.6007 0.2944 0.0135; neighbours 1 O at 1.01 Å
H ×4 at 0.4001 0.2902 0.4865; neighbours 1 O at 1.00 Å
O ×4 at 0.5805 0.2980 0.8434; neighbours 1 P at 1.49 Å, 2 Rb at 2.90–2.99 Å
O ×4 at 0.4215 0.2920 0.6558; neighbours 1 P at 1.49 Å, 2 Rb at 2.87–2.92 Å
O ×4 at 0.8456 0.0702 0.8335; neighbours 1 P at 1.51 Å, 2 Rb at 2.86–2.94 Å
O ×4 at 0.1554 0.0663 0.6634; neighbours 1 P at 1.52 Å, 2 Rb at 2.89–2.96 Å
O ×4 at 0.6778 0.0489 0.9151; neighbours 1 H at 1.03 Å, 1 P at 1.56 Å, 1 Rb at 2.92 Å
O ×4 at 0.3202 0.0466 0.5833; neighbours 1 H at 1.05 Å, 1 P at 1.55 Å, 1 Rb at 2.89 Å
O ×4 at 0.5833 0.6368 0.8467; neighbours 1 H at 1.00 Å, 1 P at 1.57 Å, 1 Rb at 2.94 Å
O ×4 at 0.4184 0.6332 0.6542; neighbours 1 H at 1.00 Å, 1 P at 1.60 Å, 2 Rb at 2.95–3.10 Å
O ×4 at 0.4312 0.8638 0.7964; neighbours 1 H at 1.03 Å, 1 P at 1.57 Å, 2 Rb at 2.99–3.11 Å
O ×4 at 0.5746 0.8589 0.7037; neighbours 1 P at 1.52 Å, 2 Rb at 2.93–2.97 Å
O ×4 at 0.4491 0.1251 0.9220; neighbours 1 H at 1.03 Å, 1 P at 1.56 Å, 2 Rb at 2.92–3.12 Å
O ×4 at 0.5497 0.1173 0.5761; neighbours 1 H at 1.05 Å, 1 P at 1.56 Å, 2 Rb at 2.93–3.09 Å
O ×4 at 0.6141 0.3401 0.9673; neighbours 1 H at 1.01 Å, 1 P at 1.55 Å, 1 Rb at 3.72 Å
O ×4 at 0.3864 0.3371 0.5321; neighbours 1 H at 1.00 Å, 1 P at 1.56 Å, 1 Rb at 3.10 Å
O ×4 at 0.4321 0.7985 0.9177; neighbours 1 P at 1.51 Å
O ×4 at 0.5613 0.7928 0.5801; neighbours 1 P at 1.53 Å, 1 Rb at 3.15 Å
Volume 393.6 Å³ per formula unit, formation energy -1455 kcal/mol

### Li9Fe4B8O24
Space group P1 (No. 1), 90 atoms in the conventional cell
Cell: a = 10.026 Å, b = 10.049 Å, c = 10.543 Å, α = 103.58 °, β = 102.94 °, γ = 118.58 °
Li: neighbours 4 to 5 O at 1.84–2.46 Å
Fe: neighbours 6 O at 1.81–2.59 Å
B: neighbours 3 O at 1.33–1.42 Å
O: neighbours 1 B at 1.33–1.42 Å, 1 Fe at 1.81–2.59 Å, 1 to 3 Li at 1.84–2.46 Å
Volume 416.7 Å³ per formula unit, formation energy -2330 kcal/mol

### Li2Mn2F7
Space group P-1 (No. 2), 22 atoms in the conventional cell
Cell: a = 5.312 Å, b = 6.726 Å, c = 8.194 Å, α = 73.65 °, β = 79.77 °, γ = 83.46 °
Li ×2 at 0.2975 0.7675 0.9159; neighbours 4 F at 1.84–1.90 Å
Li ×2 at 0.9421 0.0747 0.6381; neighbours 4 F at 1.80–1.98 Å
Mn ×2 at 0.2923 0.2892 0.8139; neighbours 6 F at 1.80–2.07 Å
Mn ×2 at 0.7859 0.5468 0.6761; neighbours 6 F at 1.97–2.24 Å
F ×2 at 0.6134 0.8061 0.9766; neighbours 1 Mn at 1.80 Å, 1 Li at 1.90 Å
F ×2 at 0.9210 0.3809 0.9020; neighbours 1 Li at 1.84 Å, 2 Mn at 2.06 Å
F ×2 at 0.4032 0.5617 0.7948; neighbours 1 Li at 1.90 Å, 2 Mn at 1.94–2.10 Å
F ×2 at 0.8998 0.8308 0.5984; neighbours 2 Li at 1.80–1.93 Å, 1 Mn at 1.97 Å
F ×2 at 0.6604 0.2574 0.6855; neighbours 1 Li at 1.88 Å, 2 Mn at 2.07–2.11 Å
F ×2 at 0.1833 0.0353 0.8056; neighbours 2 Li at 1.86–1.98 Å, 1 Mn at 1.89 Å
F ×2 at 0.1780 0.4080 0.6010; neighbours 3 Mn at 1.88–2.24 Å
Volume 137.9 Å³ per formula unit, formation energy -746 kcal/mol

### Ca3SnO
Space group Pm-3m (No. 221), 5 atoms in the conventional cell
Cell: a = 4.803 Å
Ca ×3 at 0.5000 0.0000 0.5000; neighbours 2 O at 2.40 Å, 8 Ca at 3.40 Å, 4 Sn at 3.40 Å
Sn ×1 at 0.0000 0.0000 0.0000; neighbours 12 Ca at 3.40 Å
O ×1 at 0.5000 0.5000 0.5000; neighbours 6 Ca at 2.40 Å
Volume 110.8 Å³ per formula unit, formation energy -206 kcal/mol
Same arrangement of atoms: Lu3AlN, Mn3SnN, Mn3RhN, VRu3C